# Relaxed crystal structures (computed, ±0.03 eV per atom)

Ag2MgV4O11
Space group P1 (No. 1), 18 atoms in the conventional cell
Cell: a = 3.660 Å, b = 7.523 Å, c = 8.288 Å, α = 92.24 °, β = 102.43 °, γ = 100.01 °
Mg ×1 at 0.9805 0.5070 0.4920; neighbours 4 O at 1.89–2.04 Å
V ×1 at 0.2679 0.8715 0.6035; neighbours 6 O at 1.72–2.27 Å
V ×1 at 0.7749 0.1376 0.4066; neighbours 6 O at 1.72–2.24 Å
V ×1 at 0.0549 0.8547 0.1977; neighbours 6 O at 1.65–2.26 Å
V ×1 at 0.9664 0.1182 0.8294; neighbours 6 O at 1.66–2.35 Å
Ag ×1 at 0.6545 0.5132 0.8166; neighbours 5 O at 2.24–2.60 Å
Ag ×1 at 0.3373 0.4708 0.1720; neighbours 5 O at 2.25–2.59 Å
O ×1 at 0.2182 0.6731 0.6987; neighbours 1 V at 1.72 Å, 1 Mg at 2.02 Å, 2 Ag at 2.24–2.60 Å
O ×1 at 0.7960 0.3227 0.2907; neighbours 1 V at 1.72 Å, 1 Mg at 2.04 Å, 2 Ag at 2.25–2.51 Å
O ×1 at 0.1212 0.7248 0.3956; neighbours 1 Mg at 1.89 Å, 2 V at 1.93 Å
O ×1 at 0.8883 0.2787 0.5912; neighbours 2 V at 1.76–2.35 Å, 1 Mg at 1.94 Å
O ×1 at 0.9081 0.6616 0.0812; neighbours 1 V at 1.65 Å, 3 Ag at 2.34–2.59 Å
O ×1 at 0.0906 0.3335 0.9098; neighbours 1 V at 1.67 Å, 3 Ag at 2.29–2.55 Å
O ×1 at 0.0074 0.0023 0.9964; neighbours 2 V at 1.66–2.03 Å
O ×1 at 0.6032 0.9344 0.2375; neighbours 3 V at 1.94 Å
O ×1 at 0.2410 0.0743 0.4079; neighbours 4 V at 1.85–2.27 Å
O ×1 at 0.7928 0.9429 0.6046; neighbours 4 V at 1.90–2.24 Å
O ×1 at 0.4217 0.0785 0.7686; neighbours 3 V at 1.91–1.95 Å
Volume 218.8 Å³ per formula unit, formation energy -36.54 eV per formula unit

Ag3MgVO4
Space group P1 (No. 1), 9 atoms in the conventional cell
Cell: a = 5.067 Å, b = 5.239 Å, c = 6.273 Å, α = 67.24 °, β = 70.65 °, γ = 69.46 °
Mg ×1 at 0.8954 0.4781 0.0613; neighbours 4 O at 1.97–2.08 Å
V ×1 at 0.0039 0.9852 0.9792; neighbours 4 O at 1.71–1.77 Å
Ag ×1 at 0.3659 0.1886 0.3490; neighbours 2 O at 2.34–2.74 Å, 2 Ag at 2.67–2.70 Å
Ag ×1 at 0.4757 0.4649 0.5827; neighbours 3 O at 2.33–2.69 Å, 2 Ag at 2.69–2.70 Å
Ag ×1 at 0.8304 0.9599 0.5376; neighbours 2 O at 2.29–2.58 Å, 2 Ag at 2.67 Å
O ×1 at 0.1279 0.7593 0.7978; neighbours 1 V at 1.77 Å, 1 Mg at 2.08 Å, 2 Ag at 2.29–2.33 Å
O ×1 at 0.8241 0.7625 0.2210; neighbours 1 V at 1.72 Å, 1 Mg at 1.97 Å, 3 Ag at 2.58–2.74 Å
O ×1 at 0.2093 0.0915 0.0838; neighbours 1 V at 1.72 Å, 1 Mg at 2.08 Å, 1 Ag at 2.34 Å
O ×1 at 0.7676 0.3101 0.8875; neighbours 1 V at 1.71 Å, 1 Mg at 2.00 Å, 1 Ag at 2.52 Å
Volume 140.0 Å³ per formula unit, formation energy -11.66 eV per formula unit

Ag2MgV4O11
Space group Cm (No. 8), 36 atoms in the conventional cell
Cell: a = 15.686 Å, b = 3.672 Å, c = 8.195 Å, β = 115.45 °
Mg ×2 at 0.1268 0.0000 0.2605; neighbours 5 O at 1.94–2.11 Å
V ×2 at 0.2744 0.0000 0.8422; neighbours 5 O at 1.61–1.98 Å
V ×2 at 0.2235 0.5000 0.1286; neighbours 6 O at 1.73–2.24 Å
V ×2 at 0.0586 0.0000 0.8614; neighbours 6 O at 1.64–2.17 Å
V ×2 at 0.4234 0.5000 0.1354; neighbours 6 O at 1.70–2.14 Å
Ag ×2 at 0.3770 0.0000 0.4780; neighbours 5 O at 2.35–2.42 Å
Ag ×2 at 0.0804 0.5000 0.5437; neighbours 4 O at 2.34–2.40 Å
O ×2 at 0.3080 0.0000 0.6824; neighbours 1 V at 1.61 Å, 1 Ag at 2.35 Å
O ×2 at 0.1715 0.5000 0.2935; neighbours 1 V at 1.85 Å, 2 Mg at 1.94 Å
O ×2 at 0.1525 0.0000 0.7292; neighbours 2 V at 1.73–2.17 Å, 2 Ag at 2.34 Å
O ×2 at 0.3432 0.5000 0.2714; neighbours 2 V at 1.73–2.01 Å, 2 Ag at 2.40 Å
O ×2 at 0.4692 0.5000 0.6612; neighbours 1 V at 1.64 Å, 2 Ag at 2.42 Å
O ×2 at 0.0206 0.0000 0.3366; neighbours 1 V at 1.70 Å, 1 Mg at 2.01 Å, 2 Ag at 2.40 Å
O ×2 at 0.0065 0.0000 0.0099; neighbours 2 V at 1.73–1.98 Å, 1 Mg at 2.11 Å
O ×2 at 0.0963 0.5000 0.8929; neighbours 3 V at 1.91–2.10 Å
O ×2 at 0.1948 0.0000 0.0867; neighbours 3 V at 1.89–2.14 Å, 1 Mg at 2.11 Å
O ×2 at 0.2832 0.5000 0.9243; neighbours 4 V at 1.94–2.24 Å
O ×2 at 0.3918 0.0000 0.0705; neighbours 3 V at 1.92–1.98 Å
Volume 213.1 Å³ per formula unit, formation energy -37.77 eV per formula unit

AgMg2WO6
Space group P2_1/c (No. 14), 20 atoms in the conventional cell
Cell: a = 5.103 Å, b = 5.287 Å, c = 9.617 Å, β = 120.99 °
Mg ×4 at 0.7902 0.0304 0.7857; neighbours 6 O at 2.03–2.31 Å
Ag ×2 at 0.0000 0.0000 0.5000; neighbours 6 O at 1.99–2.76 Å
W ×2 at 0.5000 0.0000 0.0000; neighbours 6 O at 1.88–1.97 Å
O ×4 at 0.2127 0.2751 0.8755; neighbours 1 W at 1.97 Å, 2 Mg at 2.05–2.27 Å, 1 Ag at 2.32 Å
O ×4 at 0.8473 0.1694 0.0277; neighbours 1 W at 1.88 Å, 1 Ag at 1.99 Å, 2 Mg at 2.08–2.31 Å
O ×4 at 0.5499 0.3547 0.6930; neighbours 1 W at 1.90 Å, 2 Mg at 2.03–2.07 Å, 1 Ag at 2.76 Å
Volume 111.2 Å³ per formula unit, formation energy -20.86 eV per formula unit

AgMgZn2WO6
Space group P1 (No. 1), 11 atoms in the conventional cell
Cell: a = 5.303 Å, b = 5.413 Å, c = 5.735 Å, α = 93.14 °, β = 112.95 °, γ = 118.72 °
Mg ×1 at 0.3680 0.1365 0.5769; neighbours 6 O at 2.07–2.17 Å
Zn ×1 at 0.7448 0.3293 0.1397; neighbours 4 O at 1.90–2.16 Å
Zn ×1 at 0.1524 0.5215 0.7950; neighbours 3 O at 1.91–1.98 Å
Ag ×1 at 0.5633 0.7285 0.3906; neighbours 6 O at 2.22–2.75 Å
W ×1 at 0.9771 0.9354 0.0223; neighbours 6 O at 1.91–2.12 Å
O ×1 at 0.5328 0.5467 0.8177; neighbours 1 Zn at 1.91 Å, 1 W at 2.04 Å, 1 Mg at 2.11 Å, 1 Ag at 2.72 Å
O ×1 at 0.4471 0.2745 0.2693; neighbours 1 Zn at 1.90 Å, 1 W at 2.04 Å, 1 Mg at 2.07 Å, 1 Ag at 2.22 Å
O ×1 at 0.8081 0.1851 0.8188; neighbours 2 Zn at 1.92–2.16 Å, 1 Mg at 2.07 Å, 1 W at 2.12 Å, 1 Ag at 2.75 Å
O ×1 at 0.1416 0.8827 0.7922; neighbours 1 W at 1.92 Å, 1 Zn at 1.98 Å, 1 Mg at 2.15 Å, 1 Ag at 2.69 Å
O ×1 at 0.9218 0.0919 0.2914; neighbours 1 W at 1.91 Å, 1 Zn at 1.98 Å, 1 Mg at 2.17 Å, 1 Ag at 2.28 Å
O ×1 at 0.1094 0.7362 0.2679; neighbours 1 Zn at 1.94 Å, 1 W at 1.94 Å, 1 Mg at 2.13 Å, 1 Ag at 2.25 Å
Volume 126.8 Å³ per formula unit, formation energy -19.50 eV per formula unit

AgMgZn2WO6
Space group P1 (No. 1), 11 atoms in the conventional cell
Cell: a = 5.265 Å, b = 5.370 Å, c = 5.726 Å, α = 65.59 °, β = 88.81 °, γ = 61.23 °
Mg ×1 at 0.1824 0.6676 0.4970; neighbours 6 O at 2.00–2.58 Å
Zn ×1 at 0.7247 0.5087 0.2973; neighbours 4 O at 1.94–2.04 Å
Zn ×1 at 0.3191 0.3244 0.0790; neighbours 4 O at 1.98–2.11 Å
Ag ×1 at 0.5798 0.9086 0.6622; neighbours 3 O at 2.24–2.28 Å
W ×1 at 0.9799 0.0725 0.9235; neighbours 6 O at 1.83–2.19 Å
O ×1 at 0.1886 0.8446 0.7499; neighbours 1 W at 1.83 Å, 1 Mg at 2.04 Å, 1 Ag at 2.26 Å
O ×1 at 0.7339 0.2113 0.1653; neighbours 2 Zn at 1.98–2.01 Å, 1 W at 2.00 Å, 1 Mg at 2.58 Å
O ×1 at 0.6138 0.3164 0.6429; neighbours 1 W at 1.99 Å, 1 Mg at 2.02 Å, 1 Zn at 2.04 Å, 1 Ag at 2.24 Å
O ×1 at 0.0153 0.4428 0.7617; neighbours 1 W at 1.92 Å, 1 Mg at 2.00 Å, 1 Zn at 2.11 Å, 1 Ag at 2.28 Å
O ×1 at 0.0268 0.6181 0.2034; neighbours 2 Zn at 1.94–1.98 Å, 1 Mg at 2.05 Å, 1 W at 2.19 Å
O ×1 at 0.3295 0.9087 0.2041; neighbours 2 Zn at 2.01 Å, 1 W at 2.03 Å, 1 Mg at 2.05 Å
Volume 126.0 Å³ per formula unit, formation energy -20.17 eV per formula unit